MoWTeSeS2 polymorphs (calculated, ±0.9 kcal/mol)

A) P3m1, 163.8 Å³ per formula unit, energy above the lowest 0.0 kcal/mol; a = 3.261 Å, c = 35.580 Å
   Te: 3 Mo at 2.68 Å, 6 Te at 3.26 Å
   Mo: 0 to 6 Te at 2.68 Å, 0 to 6 Mo at 3.26 Å, 0 to 6 Se at 2.52 Å
   W: 6 S at 2.43 Å
   Se: 3 Mo at 2.52 Å
   S: 3 W at 2.43 Å

B) P3m1, 164.7 Å³ per formula unit, energy above the lowest 7.3 kcal/mol; a = 3.269 Å, c = 35.603 Å
   Te: 3 W at 2.68 Å, 6 Te at 3.27 Å
   Mo: 6 S at 2.43 Å
   W: 0 to 6 Te at 2.68 Å, 0 to 6 W at 3.27 Å, 0 to 6 Se at 2.52 Å
   Se: 3 W at 2.52 Å
   S: 3 Mo at 2.43 Å

C) P3m1, 164.5 Å³ per formula unit, energy above the lowest 2.2 kcal/mol; a = 3.263 Å, c = 35.675 Å
   Te: 3 Mo at 2.68 Å, 6 Te at 3.26 Å
   Mo: 0 to 6 S at 2.42 Å, 0 to 6 Te at 2.68 Å, 0 to 6 Mo at 3.26 Å
   W: 0 to 6 Se at 2.52 Å, 0 to 6 S at 2.43 Å
   Se: 3 W at 2.52 Å
   S: 0 to 3 W at 2.43 Å, 0 to 3 Mo at 2.42 Å

D) P3m1, 156.9 Å³ per formula unit, energy above the lowest 2.6 kcal/mol; a = 3.264 Å, c = 34.018 Å
   Te: 3 Mo at 2.67 Å, 6 Te at 3.26 Å
   Mo: 0 to 6 Te at 2.67 Å, 0 to 6 Mo at 3.26 Å, 0 to 6 S at 2.43 Å
   W: 0 to 6 S at 2.43 Å, 0 to 6 Se at 2.52 Å
   Se: 3 W at 2.52 Å
   S: 0 to 3 Mo at 2.43 Å, 0 to 3 W at 2.43 Å

E) P3m1, 158.9 Å³ per formula unit, energy above the lowest 2.5 kcal/mol; a = 3.263 Å, c = 34.454 Å
   Te: 3 Mo at 2.67 Å, 6 Te at 3.26 Å
   Mo: 0 to 6 Te at 2.67 Å, 0 to 6 Mo at 3.26 Å, 0 to 6 S at 2.43 Å
   W: 0 to 6 Se at 2.52 Å, 0 to 6 S at 2.43 Å
   Se: 3 W at 2.52 Å
   S: 0 to 3 W at 2.43 Å, 0 to 3 Mo at 2.43 Å

F) P3m1, 157.2 Å³ per formula unit, energy above the lowest 0.6 kcal/mol; a = 3.261 Å, c = 34.126 Å
   Te: 3 Mo at 2.67 Å, 6 Te at 3.26 Å
   Mo: 0 to 6 Se at 2.52 Å, 0 to 6 Te at 2.67 Å, 0 to 6 Mo at 3.26 Å
   W: 6 S at 2.43 Å
   Se: 3 Mo at 2.52 Å
   S: 3 W at 2.43 Å

G) P3m1, 162.2 Å³ per formula unit, energy above the lowest 7.4 kcal/mol; a = 3.268 Å, c = 35.069 Å
   Te: 3 W at 2.68 Å, 6 Te at 3.27 Å
   Mo: 6 S at 2.43 Å
   W: 0 to 6 Te at 2.68 Å, 0 to 6 W at 3.27 Å, 0 to 6 Se at 2.52 Å
   Se: 3 W at 2.52 Å
   S: 3 Mo at 2.43 Å

H) P3m1, 163.9 Å³ per formula unit, energy above the lowest 5.1 kcal/mol; a = 3.266 Å, c = 35.494 Å
   Te: 3 W at 2.68 Å, 6 Te at 3.27 Å
   Mo: 0 to 6 S at 2.43 Å, 0 to 6 Se at 2.52 Å
   W: 0 to 6 Te at 2.68 Å, 0 to 6 W at 3.27 Å, 0 to 6 S at 2.43 Å
   Se: 3 Mo at 2.52 Å
   S: 0 to 3 W at 2.43 Å, 0 to 3 Mo at 2.43 Å


N2 polymorphs (±0.3 kcal/mol)

a) C2/m, 21.4 Å³ per formula unit, energy above the lowest 66.1 kcal/mol; a = 6.637 Å, b = 2.138 Å, c = 3.465 Å, β = 119.3 °
   N (0.230, 0.000, 0.378): 2 N at 1.31 Å

b) C2/m, 41.5 Å³ per formula unit, energy above the lowest 109.7 kcal/mol; a = 8.362 Å, b = 8.362 Å, c = 4.744 Å, β = 90.3 °
   N (0.500, 0.500, 0.000): 2 N at 1.18 Å
   N (0.000, 0.500, 0.000): 2 N at 1.18 Å
   N (0.000, 0.141, 0.000): 1 N at 1.18 Å
   N (0.141, 0.500, 0.998): 1 N at 1.18 Å
   N (0.250, 0.250, 0.500): no near neighbours

c) P-1, 44.9 Å³ per formula unit, energy above the lowest 0.3 kcal/mol; a = 3.550 Å, b = 3.696 Å, c = 3.795 Å, α = 97.3 °, β = 110.5 °, γ = 100.3 °
   N (0.393, 0.394, 0.873): 1 N at 1.09 Å

d) Pa-3, 43.0 Å³ per formula unit, energy above the lowest 0.0 kcal/mol; a = 5.560 Å
   N (0.057, 0.057, 0.057): 1 N at 1.10 Å